## Crystal structures (calculated, ±1.2 kcal/mol per atom)

IrSi
Space group Pnma (No. 62), 8 atoms in the conventional cell
Cell: a = 5.532 Å, b = 3.207 Å, c = 6.277 Å
Si ×4 at 0.1823 0.2500 0.0619; neighbours 6 Ir at 2.40–2.54 Å
Ir ×4 at 0.0003 0.2500 0.7041; neighbours 6 Si at 2.40–2.54 Å, 6 Ir at 2.83–3.21 Å
Volume 27.8 Å³ per formula unit, formation energy -30 kcal/mol

Ir3Si2
Space group R3m (No. 160), 15 atoms in the conventional cell
Cell: a = 3.901 Å, c = 15.947 Å
Si ×3 at 0.6667 0.3333 0.9445; neighbours 9 Ir at 2.27–3.03 Å, 1 Si at 2.57 Å
Si ×3 at 0.6667 0.3333 0.1058; neighbours 7 Ir at 2.36–2.49 Å, 1 Si at 2.57 Å
Ir ×3 at 0.6667 0.3333 0.2590; neighbours 4 Si at 2.27–2.44 Å, 6 Ir at 2.84–2.89 Å
Ir ×3 at 0.3333 0.6667 0.0396; neighbours 6 Si at 2.49–2.72 Å, 6 Ir at 2.87–2.89 Å
Ir ×3 at 0.0000 0.0000 0.1508; neighbours 6 Si at 2.36–3.03 Å, 6 Ir at 2.84–2.87 Å
Volume 70.0 Å³ per formula unit, formation energy -44 kcal/mol

IrSi3
Space group P2_1 (No. 4), 8 atoms in the conventional cell
Cell: a = 4.383 Å, b = 6.035 Å, c = 4.788 Å, β = 107.37 °
Si ×2 at 0.3331 0.4425 0.1879; neighbours 4 Si at 2.37–2.53 Å, 3 Ir at 2.48–2.59 Å
Si ×2 at 0.8061 0.2069 0.4628; neighbours 3 Ir at 2.49–2.56 Å, 2 Si at 2.51–2.53 Å
Si ×2 at 0.7822 0.5307 0.0172; neighbours 2 Si at 2.37–2.41 Å, 2 Ir at 2.37–2.44 Å
Ir ×2 at 0.6280 0.8188 0.3077; neighbours 8 Si at 2.37–2.59 Å
Volume 60.4 Å³ per formula unit, formation energy -5 kcal/mol

Ir3Si4
Space group Pnma (No. 62), 28 atoms in the conventional cell
Cell: a = 18.815 Å, b = 3.691 Å, c = 5.761 Å
Si ×4 at 0.9503 0.2500 0.9725; neighbours 4 Ir at 2.46–2.47 Å, 4 Si at 2.60–2.65 Å
Si ×4 at 0.4092 0.2500 0.0750; neighbours 6 Ir at 2.40–2.65 Å
Si ×4 at 0.7700 0.2500 0.7150; neighbours 6 Ir at 2.41–2.65 Å, 2 Si at 2.65 Å
Si ×4 at 0.6439 0.2500 0.3896; neighbours 4 Ir at 2.31–2.40 Å, 4 Si at 2.60–2.65 Å
Ir ×4 at 0.3256 0.2500 0.3914; neighbours 7 Si at 2.31–2.65 Å, 3 Ir at 2.88–2.91 Å
Ir ×4 at 0.1761 0.2500 0.5005; neighbours 6 Si at 2.33–2.48 Å, 4 Ir at 2.88–2.94 Å
Ir ×4 at 0.0315 0.2500 0.3066; neighbours 7 Si at 2.40–2.65 Å, 3 Ir at 2.94–3.13 Å
Volume 100.0 Å³ per formula unit, formation energy -100 kcal/mol


## Polymorphs of SmIr2Si2 (±7 meV/atom)

1) I4/mmm, 82.4 Å³ per formula unit, relative energy 0 meV/atom; a = 4.062 Å, c = 9.989 Å
   Sm (0.500, 0.500, 0.500): 10 Si at 3.12–3.76 Å, 8 Ir at 3.22 Å, 4 Sm at 4.06 Å
   Si (0.000, 0.000, 0.623): 4 Ir at 2.39 Å, 1 Si at 2.46 Å, 5 Sm at 3.12–3.76 Å
   Ir (0.000, 0.500, 0.750): 4 Si at 2.39 Å, 4 Ir at 2.87 Å, 4 Sm at 3.22 Å

2) I4/mmm, 85.6 Å³ per formula unit, relative energy 225 meV/atom; a = 4.157 Å, c = 9.913 Å
   Sm (0.000, 0.000, 0.000): 10 Ir at 3.21–3.66 Å, 8 Si at 3.23 Å, 4 Sm at 4.16 Å
   Si (0.500, 0.000, 0.250): 4 Ir at 2.39 Å, 4 Sm at 3.23 Å
   Ir (0.500, 0.500, 0.131): 4 Si at 2.39 Å, 1 Ir at 2.59 Å, 5 Sm at 3.21–3.66 Å

3) P4/nmm, 83.2 Å³ per formula unit, relative energy 35 meV/atom; a = 4.127 Å, c = 9.771 Å; origin choice 2
   Sm (0.250, 0.250, 0.255): 9 Ir at 3.14–3.63 Å, 9 Si at 3.16–3.77 Å, 4 Sm at 4.13 Å
   Si (0.250, 0.750, 0.500): 4 Ir at 2.41 Å, 4 Sm at 3.16 Å
   Si (0.250, 0.250, 0.870): 5 Ir at 2.37–2.42 Å, 5 Sm at 3.16–3.77 Å
   Ir (0.250, 0.750, 0.000): 4 Si at 2.42 Å, 4 Ir at 2.92 Å, 4 Sm at 3.24 Å
   Ir (0.250, 0.250, 0.627): 5 Si at 2.37–2.41 Å, 5 Sm at 3.14–3.63 Å


## Polymorphs of Ba3SmIr2O9 (±2 kcal/mol)

a) P6_3/mmc, 220.1 Å³ per formula unit, relative energy 0.0 kcal/mol
   Ba: 12 O at 2.88–3.15 Å
   Sm: 6 O at 2.23 Å
   Ir: 6 O at 1.95–2.04 Å, 1 Ir at 2.48 Å
   O: 1 to 2 Ir at 1.95–2.04 Å, 4 Ba at 2.88–3.15 Å, 0 to 1 Sm at 2.23 Å

b) P1, 243.3 Å³ per formula unit, relative energy 129.8 kcal/mol
   Ba: 8 to 11 O at 2.48–3.61 Å
   Sm: 5 to 6 O at 2.08–2.45 Å
   Ir: 4 to 6 O at 1.91–2.23 Å
   O: 0 to 2 Ir at 1.91–2.23 Å, 2 to 4 Ba at 2.48–3.61 Å, 0 to 1 O at 1.47–1.52 Å, 0 to 1 Sm at 2.08–2.45 Å


## Crystal structure (±0.05 eV/atom)

SmIr2P2
Space group P4/nmm (No. 129), 10 atoms in the conventional cell
Cell: a = 4.112 Å, c = 9.499 Å
Sm ×2; neighbours 9 P at 3.08–3.79 Å, 9 Ir at 3.15–3.38 Å, 4 Sm at 4.11 Å
P ×2; neighbours 4 Ir at 2.33 Å, 4 Sm at 3.08 Å
P ×2; neighbours 5 Ir at 2.33–2.45 Å, 5 Sm at 3.12–3.79 Å
Ir ×2; neighbours 4 P at 2.45 Å, 4 Ir at 2.91 Å, 4 Sm at 3.20 Å
Ir ×2; neighbours 5 P at 2.33 Å, 5 Sm at 3.15–3.38 Å
Volume 80.3 Å³ per formula unit, formation energy -1.043 eV/atom


## Polymorphs of SmIr2B2 (±3 kJ/mol)

a) Fddd, 73.0 Å³ per formula unit, relative energy 0.0 kJ/mol
   Sm: 10 B at 2.96–3.40 Å, 10 Ir at 3.04–3.95 Å, 4 Sm at 3.83 Å
   B: 4 Ir at 2.07–2.16 Å, 5 Sm at 2.96–3.40 Å
   Ir: 4 B at 2.07–2.16 Å, 3 Ir at 2.74–2.75 Å, 5 Sm at 3.04–3.95 Å
b) I4_1/amd, 71.7 Å³ per formula unit, relative energy 179.1 kJ/mol
   Sm: 4 B at 2.82 Å, 8 Ir at 3.02–3.48 Å, 6 Sm at 3.22–4.14 Å
   B: 1 B at 1.83 Å, 5 Ir at 2.15–2.33 Å, 2 Sm at 2.82 Å
   Ir: 5 B at 2.15–2.33 Å, 4 Ir at 2.66–2.76 Å, 4 Sm at 3.02–3.48 Å


## Crystal structures (±5 kJ/mol per atom)

Sr3Ir4Sn13
Space group Pm-3n (No. 223), 40 atoms in the conventional cell
Cell: a = 9.765 Å
Sr ×6 at 0.5000 0.0000 0.7500
Sn ×2 at 0.5000 0.5000 0.5000
Sn ×24 at 0.6520 0.2004 0.5000
Ir ×8 at 0.7500 0.2500 0.7500
Volume 465.6 Å³ per formula unit, formation energy -984 kJ/mol

TbRe2Fe10
Space group Immm (No. 71), 26 atoms in the conventional cell
Cell: a = 4.721 Å, b = 8.438 Å, c = 8.643 Å
Tb ×2 at 0.0000 0.5000 0.5000
Fe ×4 at 0.5000 0.2856 0.5000
Fe ×4 at 0.0000 0.0000 0.2310
Fe ×8 at 0.7500 0.2500 0.2500
Fe ×4 at 0.0000 0.8579 0.5000
Re ×4 at 0.5000 0.0000 0.6402
Volume 172.2 Å³ per formula unit, formation energy 25 kJ/mol


## Polymorphs of Li2IrSn (±0.6 kcal/mol)

A) F-43m, 59.5 Å³ per formula unit, energy above the lowest 0.0 kcal/mol; a = 6.198 Å
   Li (0.250, 0.750, 0.250): 4 Ir at 2.68 Å, 4 Li at 2.68 Å, 6 Sn at 3.10 Å
   Li (0.500, 0.500, 0.500): 4 Sn at 2.68 Å, 4 Li at 2.68 Å, 6 Ir at 3.10 Å
   Sn (0.250, 0.250, 0.250): 10 Li at 2.68–3.10 Å, 4 Ir at 2.68 Å
   Ir (0.000, 0.000, 0.000): 10 Li at 2.68–3.10 Å, 4 Sn at 2.68 Å
B) Fm-3m, 54.8 Å³ per formula unit, energy above the lowest 18.0 kcal/mol; a = 6.030 Å
   Li (0.250, 0.750, 0.250): 4 Sn at 2.61 Å, 4 Ir at 2.61 Å, 6 Li at 3.02 Å
   Sn (0.000, 0.000, 0.500): 8 Li at 2.61 Å, 6 Ir at 3.02 Å
   Ir (0.500, 0.500, 0.000): 8 Li at 2.61 Å, 6 Sn at 3.02 Å


## Crystal structures (±0.07 eV per atom)

SrIr2Ni
Space group Fm-3m (No. 225), 16 atoms in the conventional cell
Cell: a = 6.468 Å
Sr ×4 at 0.5000 0.5000 0.5000; neighbours 8 Ir at 2.80 Å, 6 Ni at 3.23 Å, 12 Sr at 4.57 Å
Ni ×4 at 0.5000 0.5000 0.0000; neighbours 8 Ir at 2.80 Å, 6 Sr at 3.23 Å
Ir ×8 at 0.7500 0.2500 0.7500; neighbours 4 Ni at 2.80 Å, 4 Sr at 2.80 Å, 6 Ir at 3.23 Å
Volume 67.6 Å³ per formula unit, formation energy 3.12 eV per formula unit
Same arrangement of atoms: TbRh2Sn, GdYRu2, NpScRu2, MgTmRh2

CuCr8Fe3S16
Space group P-4m2 (No. 115), 28 atoms in the conventional cell
Cell: a = 7.019 Å, c = 9.916 Å
Cr ×4 at 0.7503 0.5000 0.3723; neighbours 6 S at 2.38–2.42 Å
Cr ×4 at 0.2551 0.0000 0.8750; neighbours 6 S at 2.38–2.42 Å
Fe ×1 at 0.0000 0.0000 0.5000; neighbours 4 S at 2.31 Å
Fe ×2 at 0.5000 0.0000 0.2480; neighbours 4 S at 2.29–2.31 Å
Cu ×1 at 0.5000 0.5000 0.0000; neighbours 4 S at 2.29 Å
S ×4 at 0.2673 0.5000 0.6164; neighbours 1 Fe at 2.31 Å, 3 Cr at 2.40–2.42 Å
S ×4 at 0.7683 0.0000 0.1162; neighbours 1 Fe at 2.29 Å, 3 Cr at 2.40–2.42 Å
S ×4 at 0.7310 0.0000 0.6343; neighbours 1 Fe at 2.31 Å, 3 Cr at 2.39 Å
S ×4 at 0.2337 0.5000 0.1329; neighbours 1 Cu at 2.29 Å, 3 Cr at 2.38 Å
Volume 488.5 Å³ per formula unit, formation energy -23.18 eV per formula unit
Same arrangement of atoms: CuCr8Ga3Se16

Zn2SO6
Space group P2_12_12_1 (No. 19), 36 atoms in the conventional cell
Cell: a = 3.983 Å, b = 6.233 Å, c = 16.117 Å
Zn ×4 at 0.4757 0.5261 0.4926; neighbours 6 O at 1.98–2.34 Å
Zn ×4 at 0.1807 0.7884 0.3263; neighbours 5 O at 1.97–2.12 Å
S ×4 at 0.9772 0.2890 0.3730; neighbours 4 O at 1.45–1.48 Å
O ×4 at 0.7531 0.2836 0.4460; neighbours 1 S at 1.48 Å, 2 Zn at 2.02–2.34 Å
O ×4 at 0.1803 0.0930 0.3796; neighbours 1 S at 1.47 Å, 2 Zn at 2.08–2.34 Å
O ×4 at 0.1966 0.4802 0.3811; neighbours 1 S at 1.48 Å, 2 Zn at 2.12–2.13 Å
O ×4 at 0.6609 0.7931 0.4424; neighbours 1 O at 1.49 Å, 2 Zn at 1.98 Å
O ×4 at 0.7912 0.3002 0.2957; neighbours 1 S at 1.45 Å, 1 Zn at 1.97 Å
O ×4 at 0.6799 0.7877 0.3499; neighbours 1 O at 1.49 Å, 2 Zn at 2.02 Å
Volume 100.0 Å³ per formula unit, formation energy -12.49 eV per formula unit

Mg6HfMo
Space group Amm2 (No. 38), 16 atoms in the conventional cell
Cell: a = 5.018 Å, b = 5.815 Å, c = 11.191 Å
Hf ×2 at 0.5000 0.5000 0.1739; neighbours 2 Mo at 2.91 Å, 10 Mg at 3.02–3.16 Å
Mg ×4 at 0.5000 0.2503 0.4245; neighbours 8 Mg at 2.90–3.16 Å, 2 Mo at 3.14–3.17 Å, 2 Hf at 3.15 Å
Mg ×4 at 0.0000 0.7575 0.0843; neighbours 8 Mg at 2.82–3.40 Å, 2 Mo at 3.04 Å, 2 Hf at 3.09 Å
Mg ×2 at 0.0000 0.0000 0.3115; neighbours 10 Mg at 2.91–3.40 Å, 2 Mo at 2.95 Å
Mg ×2 at 0.0000 0.5000 0.3247; neighbours 10 Mg at 2.91–3.23 Å, 2 Hf at 3.02 Å
Mo ×2 at 0.5000 0.0000 0.1729; neighbours 2 Hf at 2.91 Å, 10 Mg at 2.95–3.17 Å
Volume 163.3 Å³ per formula unit, formation energy 2.12 eV per formula unit

ThCu2Ge2
Space group I4/mmm (No. 139), 10 atoms in the conventional cell
Cell: a = 4.132 Å, c = 10.128 Å
Th ×2 at 0.5000 0.5000 0.5000; neighbours 10 Ge at 3.18–3.82 Å, 8 Cu at 3.27 Å, 4 Th at 4.13 Å
Cu ×4 at 0.5000 0.0000 0.2500; neighbours 4 Ge at 2.43 Å, 4 Cu at 2.92 Å, 4 Th at 3.27 Å
Ge ×4 at 0.5000 0.5000 0.1229; neighbours 4 Cu at 2.43 Å, 1 Ge at 2.49 Å, 5 Th at 3.18–3.82 Å
Volume 86.5 Å³ per formula unit, formation energy -2.92 eV per formula unit
Same arrangement of atoms: GdNi2Si2, BaPd2Sb2, PrCo2Ge2, PrRu2Si2

TmRh2In
Space group Fm-3m (No. 225), 16 atoms in the conventional cell
Cell: a = 6.497 Å
Tm ×4 at 0.0000 0.0000 0.0000; neighbours 8 Rh at 2.81 Å, 6 In at 3.25 Å, 12 Tm at 4.59 Å
In ×4 at 0.0000 0.5000 0.0000; neighbours 8 Rh at 2.81 Å, 6 Tm at 3.25 Å
Rh ×8 at 0.7500 0.7500 0.2500; neighbours 4 Tm at 2.81 Å, 4 In at 2.81 Å, 6 Rh at 3.25 Å
Volume 68.5 Å³ per formula unit, formation energy -3.49 eV per formula unit
Same arrangement of atoms: PaTc2Ge


## Polymorphs of Sr3Ir2N4 (±7 meV/atom)

1) C2, 144.4 Å³ per formula unit, energy above the lowest 118 meV/atom; a = 11.205 Å, b = 9.362 Å, c = 5.511 Å, β = 92.4 °
   Sr: 6 N at 2.52–3.40 Å
   Ir: 3 to 4 N at 1.90–2.10 Å
   N: 1 to 2 Ir at 1.90–2.10 Å, 4 to 5 Sr at 2.52–3.40 Å
2) Pnma, 143.6 Å³ per formula unit, energy above the lowest 0 meV/atom; a = 6.215 Å, b = 10.357 Å, c = 8.926 Å
   Sr: 5 to 6 N at 2.50–3.07 Å
   Ir: 4 N at 1.98–2.12 Å, 1 Ir at 2.58 Å
   N: 2 Ir at 1.98–2.12 Å, 4 to 5 Sr at 2.50–3.07 Å


## Polymorphs of Sr2MgNiIrO6

a) P1, 136.2 Å³ per formula unit, relative energy 0 meV/atom; a = 5.390 Å, b = 5.628 Å, c = 5.646 Å, α = 63.8 °, β = 81.4 °, γ = 62.6 °
   Sr: 8 to 9 O at 2.43–3.37 Å
   Mg: 5 O at 1.93–2.22 Å
   Ni: 5 O at 1.93–2.25 Å
   Ir: 6 O at 1.98–2.10 Å
   O: 0 to 1 Mg at 1.93–2.22 Å, 1 Ir at 1.98–2.10 Å, 2 to 3 Sr at 2.43–3.37 Å, 0 to 1 Ni at 1.93–2.25 Å
b) C2/m, 138.2 Å³ per formula unit, relative energy 17 meV/atom; a = 10.767 Å, b = 5.283 Å, c = 5.109 Å, β = 108.0 °
   Sr: 10 O at 2.47–3.37 Å
   Mg: 6 O at 1.96–2.21 Å
   Ni: 4 O at 1.93 Å
   Ir: 6 O at 1.96–2.07 Å
   O: 0 to 1 Ni at 1.93 Å, 1 Mg at 1.96–2.21 Å, 1 Ir at 1.96–2.07 Å, 3 to 4 Sr at 2.47–3.37 Å